Relaxed crystal structures (computed, ±0.7 kcal/mol per atom)

TlMoPO6
Space group Fddd (No. 70), 144 atoms in the conventional cell, origin choice 2
Cell: a = 10.757 Å, b = 12.441 Å, c = 15.792 Å
Tl ×16 at 0.5808 0.3750 0.8750
Mo ×16 at 0.8750 0.1575 0.8750
P ×16 at 0.8750 0.8750 0.5060
O ×32 at 0.4440 0.7924 0.9533
O ×32 at 0.5347 0.6858 0.8162
O ×32 at 0.1810 0.8207 0.5513
Volume 132.1 Å³ per formula unit, formation energy -427 kcal/mol

Tl2Mo2P2O11
Space group P2_1 (No. 4), 68 atoms in the conventional cell
Cell: a = 9.874 Å, b = 10.133 Å, c = 9.936 Å, β = 97.66 °
Tl ×2 at 0.0017 0.4993 0.2493
Tl ×2 at 0.7592 0.6794 0.5243
Tl ×2 at 0.2423 0.3280 0.9490
Tl ×2 at 0.5134 0.5828 0.7536
Mo ×2 at 0.3469 0.5874 0.3836
Mo ×2 at 0.6543 0.4135 0.1134
Mo ×2 at 0.0750 0.8221 0.3983
Mo ×2 at 0.9273 0.1790 0.1011
P ×2 at 0.3955 0.8765 0.5659
P ×2 at 0.6053 0.1216 0.9348
P ×2 at 0.1276 0.5773 0.6062
P ×2 at 0.8722 0.4230 0.8937
O ×2 at 0.1325 0.9496 0.2589
O ×2 at 0.8668 0.0521 0.2406
O ×2 at 0.4300 0.6482 0.2179
O ×2 at 0.5712 0.3481 0.2801
O ×2 at 0.0681 0.7159 0.5739
O ×2 at 0.9312 0.2840 0.9250
O ×2 at 0.9235 0.7621 0.3207
O ×2 at 0.0790 0.2370 0.1788
O ×2 at 0.2436 0.9069 0.5254
O ×2 at 0.7573 0.0913 0.9749
O ×2 at 0.5296 0.5035 0.4692
O ×2 at 0.4702 0.4951 0.0267
O ×2 at 0.1916 0.6927 0.3456
O ×2 at 0.8105 0.3090 0.1535
O ×2 at 0.9702 0.9783 0.4745
O ×2 at 0.0294 0.0211 0.0249
O ×2 at 0.2739 0.5586 0.5715
O ×2 at 0.7263 0.4421 0.9288
O ×2 at 0.2864 0.4411 0.3205
O ×2 at 0.7122 0.5583 0.1825
O ×2 at 0.4437 0.7575 0.4902
O ×2 at 0.5580 0.2374 0.0165
Volume 246.3 Å³ per formula unit, formation energy -810 kcal/mol

ZnMo2P2O9
Space group Pnma (No. 62), 56 atoms in the conventional cell
Cell: a = 14.745 Å, b = 6.502 Å, c = 6.797 Å
Zn ×4 at 0.7758 0.7500 0.4101
Mo ×4 at 0.8766 0.7500 0.8732
Mo ×4 at 0.0000 0.5000 0.5000
P ×4 at 0.9195 0.2500 0.8883
P ×4 at 0.6932 0.7500 0.9072
O ×8 at 0.3623 0.0496 0.0945
O ×4 at 0.4733 0.2500 0.8084
O ×4 at 0.9329 0.7500 0.6095
O ×4 at 0.7541 0.7500 0.7210
O ×8 at 0.3541 0.4327 0.6092
O ×4 at 0.0134 0.7500 0.9473
O ×4 at 0.7381 0.2500 0.5816
Volume 162.9 Å³ per formula unit, formation energy -659 kcal/mol

Pb5MoO8
Space group P2_1/c (No. 14), 112 atoms in the conventional cell
Cell: a = 11.484 Å, b = 11.769 Å, c = 19.234 Å, β = 126.59 °
Mo ×4 at 0.4201 0.0829 0.0580
Mo ×4 at 0.0757 0.9110 0.4480
Pb ×4 at 0.7000 0.7488 0.3075
Pb ×4 at 0.8219 0.9315 0.1975
Pb ×4 at 0.0442 0.2558 0.4286
Pb ×4 at 0.4663 0.7508 0.5825
Pb ×4 at 0.4598 0.0775 0.5648
Pb ×4 at 0.0500 0.9315 0.9371
Pb ×4 at 0.3202 0.5809 0.1916
Pb ×4 at 0.8266 0.2366 0.7058
Pb ×4 at 0.7063 0.4193 0.3131
Pb ×4 at 0.1997 0.0880 0.3112
O ×4 at 0.3375 0.4692 0.4511
O ×4 at 0.5249 0.5214 0.6373
O ×4 at 0.4925 0.8231 0.6988
O ×4 at 0.7207 0.6176 0.4332
O ×4 at 0.0240 0.3532 0.3194
O ×4 at 0.3031 0.9162 0.3135
O ×4 at 0.9965 0.7825 0.4489
O ×4 at 0.9591 0.4721 0.9184
O ×4 at 0.8163 0.5913 0.3156
O ×4 at 0.2019 0.7635 0.6841
O ×4 at 0.7098 0.7286 0.6887
O ×4 at 0.9417 0.0891 0.9405
O ×4 at 0.9006 0.3976 0.1337
O ×4 at 0.2526 0.9281 0.5476
O ×4 at 0.4753 0.7062 0.4206
O ×4 at 0.4432 0.4087 0.9386
Volume 260.9 Å³ per formula unit, formation energy -456 kcal/mol

* * *

PbMo5O8
Space group P2_1/c (No. 14), 56 atoms in the conventional cell
Cell: a = 7.595 Å, b = 9.291 Å, c = 9.994 Å, β = 109.93 °
Mo ×4 at 0.3701 0.3704 0.5205
Mo ×4 at 0.6193 0.3860 0.3194
Mo ×4 at 0.1842 0.3715 0.7024
Mo ×4 at 0.8170 0.3814 0.6118
Mo ×4 at 0.9924 0.3793 0.4139
Pb ×4 at 0.2571 0.9699 0.5220
O ×4 at 0.3959 0.2436 0.6791
O ×4 at 0.6028 0.5074 0.1553
O ×4 at 0.9889 0.2339 0.5671
O ×4 at 0.7919 0.2495 0.2786
O ×4 at 0.1944 0.2512 0.3795
O ×4 at 0.9915 0.4948 0.2381
O ×4 at 0.5970 0.2402 0.9808
O ×4 at 0.5912 0.0016 0.1397
Volume 165.7 Å³ per formula unit, formation energy -572 kcal/mol

PbMoO2
Space group P1 (No. 1), 16 atoms in the conventional cell
Cell: a = 5.530 Å, b = 6.029 Å, c = 8.005 Å, α = 105.34 °, β = 90.93 °, γ = 93.27 °
Mo ×1 at 0.1195 0.1453 0.8800
Mo ×1 at 0.9735 0.6891 0.9141
Mo ×1 at 0.7338 0.9654 0.1190
Mo ×1 at 0.1875 0.0282 0.1573
Pb ×1 at 0.4699 0.6888 0.8034
Pb ×1 at 0.6399 0.2199 0.5544
Pb ×1 at 0.1309 0.7461 0.4758
Pb ×1 at 0.5823 0.5085 0.1805
O ×1 at 0.9206 0.8595 0.7271
O ×1 at 0.3212 0.0602 0.6636
O ×1 at 0.4638 0.1307 0.0156
O ×1 at 0.2392 0.4811 0.9787
O ×1 at 0.4519 0.9070 0.2726
O ×1 at 0.8773 0.3361 0.7993
O ×1 at 0.9518 0.9871 0.3379
O ×1 at 0.9367 0.2472 0.1205
Volume 64.2 Å³ per formula unit, formation energy -99 kcal/mol

PbMo2Se2O11
Space group P-1 (No. 2), 32 atoms in the conventional cell
Cell: a = 7.809 Å, b = 8.221 Å, c = 8.806 Å, α = 82.85 °, β = 64.98 °, γ = 66.38 °
Mo ×2 at 0.7315 0.3751 0.8058
Mo ×2 at 0.7247 0.9661 0.0450
Pb ×2 at 0.5715 0.2265 0.4741
Se ×2 at 0.7519 0.5536 0.1446
Se ×2 at 0.7649 0.7719 0.6857
O ×2 at 0.9543 0.3885 0.7812
O ×2 at 0.7821 0.2885 0.6173
O ×2 at 0.7325 0.1706 0.9247
O ×2 at 0.6394 0.6315 0.7207
O ×2 at 0.5977 0.5208 0.0665
O ×2 at 0.9516 0.8048 0.9225
O ×2 at 0.7662 0.0194 0.2038
O ×2 at 0.6204 0.7790 0.1899
O ×2 at 0.6051 0.9060 0.8690
O ×2 at 0.6653 0.4915 0.3405
O ×2 at 0.6831 0.8927 0.5465
Volume 234.3 Å³ per formula unit, formation energy -554 kcal/mol